## Crystal structures (computed, ±0.05 eV/atom)

### Pt2H22C6SO6
Space group P2_1 (No. 4), 74 atoms in the conventional cell
Cell: a = 8.932 Å, b = 7.236 Å, c = 10.206 Å, β = 99.86 °
H ×2 at 0.6234 0.3059 0.7381; neighbours 1 C at 1.09 Å
H ×2 at 0.6182 0.1628 0.5952; neighbours 1 C at 1.09 Å
H ×2 at 0.7548 0.1192 0.7394; neighbours 1 C at 1.09 Å
H ×2 at 0.3345 0.2493 0.6332; neighbours 1 C at 1.09 Å
H ×2 at 0.2192 0.0554 0.6553; neighbours 1 C at 1.09 Å
H ×2 at 0.3441 0.0460 0.5366; neighbours 1 C at 1.09 Å
H ×2 at 0.4438 0.6972 0.6514; neighbours 1 C at 1.09 Å
H ×2 at 0.6428 0.7386 0.6985; neighbours 1 C at 1.09 Å
H ×2 at 0.5389 0.8507 0.5560; neighbours 1 C at 1.09 Å
H ×2 at 0.1157 0.9477 0.1818; neighbours 1 C at 1.09 Å
H ×2 at 0.0120 0.8341 0.2934; neighbours 1 C at 1.09 Å
H ×2 at 0.1418 0.0148 0.3524; neighbours 1 C at 1.09 Å
H ×2 at 0.9798 0.4814 0.2452; neighbours 1 C at 1.09 Å
H ×2 at 0.1240 0.3377 0.1977; neighbours 1 C at 1.09 Å
H ×2 at 0.0961 0.3423 0.3654; neighbours 1 C at 1.09 Å
H ×2 at 0.7879 0.0203 0.4217; neighbours 1 C at 1.09 Å
H ×2 at 0.8072 0.2656 0.4327; neighbours 1 C at 1.09 Å
H ×2 at 0.9692 0.1221 0.4757; neighbours 1 C at 1.09 Å
H ×2 at 0.2650 0.9420 0.9047; neighbours 1 O at 0.99 Å
H ×2 at 0.3795 0.7751 0.9427; neighbours 1 O at 0.99 Å
H ×2 at 0.0127 0.1557 0.9807; neighbours 1 O at 0.98 Å
H ×2 at 0.8484 0.0677 0.9532; neighbours 1 O at 0.97 Å
Pt ×2 at 0.4924 0.0028 0.7788; neighbours 3 C at 2.01 Å, 3 O at 2.23–2.29 Å
Pt ×2 at 0.8875 0.1434 0.2167; neighbours 3 C at 2.01 Å, 3 O at 2.20–2.33 Å
C ×2 at 0.6391 0.1657 0.7034; neighbours 3 H at 1.09 Å, 1 Pt at 2.01 Å
C ×2 at 0.3293 0.0991 0.6334; neighbours 3 H at 1.09 Å, 1 Pt at 2.02 Å
C ×2 at 0.5339 0.7999 0.6555; neighbours 3 H at 1.09 Å, 1 Pt at 2.01 Å
C ×2 at 0.0601 0.9653 0.2682; neighbours 3 H at 1.09 Å, 1 Pt at 2.01 Å
C ×2 at 0.0389 0.3491 0.2623; neighbours 3 H at 1.09 Å, 1 Pt at 2.01 Å
C ×2 at 0.8608 0.1375 0.4088; neighbours 3 H at 1.09 Å, 1 Pt at 2.02 Å
S ×2 at 0.6854 0.7993 0.0593; neighbours 4 O at 1.47–1.49 Å
O ×2 at 0.3151 0.8372 0.8674; neighbours 2 H at 0.99 Å, 2 Pt at 2.29–2.33 Å
O ×2 at 0.6817 0.9019 0.9332; neighbours 1 S at 1.48 Å, 1 Pt at 2.23 Å
O ×2 at 0.5358 0.7088 0.0592; neighbours 1 S at 1.49 Å, 1 Pt at 2.27 Å
O ×2 at 0.8038 0.6566 0.0697; neighbours 1 S at 1.47 Å
O ×2 at 0.7128 0.9282 0.1720; neighbours 1 S at 1.47 Å, 1 Pt at 2.20 Å
O ×2 at 0.9110 0.1618 0.0036; neighbours 2 H at 0.97 Å, 1 Pt at 2.22 Å
Volume 324.9 Å³ per formula unit, formation energy -0.440 eV/atom

---

### Pt2H22C6SO6
Space group P1 (No. 1), 74 atoms in the conventional cell
Cell: a = 7.070 Å, b = 9.588 Å, c = 9.861 Å, α = 87.45 °, β = 81.96 °, γ = 78.55 °
H: neighbours 0 to 1 C at 1.08–1.19 Å, 0 to 1 O at 0.97–1.08 Å, 0 to 1 Pt at 1.63–1.99 Å
Pt: neighbours 0 to 3 H at 1.63–1.99 Å, 2 O at 1.98–2.25 Å, 3 C at 2.00–2.42 Å
C: neighbours 2 to 4 H at 1.08–1.19 Å, 1 Pt at 2.00–2.42 Å, 0 to 1 O at 1.36–1.44 Å
S: neighbours 4 O at 1.43–1.55 Å
O: neighbours 0 to 2 H at 0.97–1.08 Å, 0 to 1 C at 1.36–1.44 Å, 0 to 1 S at 1.43–1.55 Å, 0 to 1 Pt at 1.98–2.25 Å
Volume 324.3 Å³ per formula unit, formation energy -0.328 eV/atom

---

### RbHCO2
Space group Pbcm (No. 57), 20 atoms in the conventional cell
Cell: a = 4.579 Å, b = 9.081 Å, c = 7.288 Å
Rb ×4 at 0.4412 0.2500 0.5000; neighbours 8 O at 2.93–3.04 Å
H ×4 at 0.9324 0.4702 0.7500; neighbours 1 C at 1.11 Å
C ×4 at 0.8860 0.4496 0.2500; neighbours 1 H at 1.11 Å, 2 O at 1.26 Å
O ×4 at 0.6305 0.5005 0.2500; neighbours 1 C at 1.26 Å, 4 Rb at 2.93–3.04 Å
O ×4 at 0.9526 0.3152 0.2500; neighbours 1 C at 1.26 Å, 4 Rb at 2.95–3.03 Å
Volume 75.8 Å³ per formula unit, formation energy -1.440 eV/atom

---

### RbHC4O4
Space group P2_1/c (No. 14), 40 atoms in the conventional cell
Cell: a = 4.065 Å, b = 15.640 Å, c = 8.037 Å, β = 94.58 °
Rb ×4 at 0.2867 0.4316 0.2382; neighbours 9 O at 2.88–3.40 Å
H ×4 at 0.4830 0.2371 0.4814; neighbours 1 O at 1.02 Å
C ×4 at 0.1381 0.2116 0.3064; neighbours 1 O at 1.30 Å, 2 C at 1.42–1.44 Å
C ×4 at 0.8929 0.2268 0.1734; neighbours 1 O at 1.26 Å, 2 C at 1.42–1.49 Å
C ×4 at 0.8785 0.1329 0.1392; neighbours 1 O at 1.22 Å, 2 C at 1.49 Å
C ×4 at 0.1226 0.1200 0.2879; neighbours 1 O at 1.24 Å, 2 C at 1.44–1.50 Å
O ×4 at 0.3080 0.2657 0.4022; neighbours 1 H at 1.02 Å, 1 C at 1.30 Å, 1 Rb at 2.91 Å
O ×4 at 0.7535 0.2926 0.1117; neighbours 1 C at 1.26 Å, 2 Rb at 3.11–3.18 Å
O ×4 at 0.7398 0.0857 0.0345; neighbours 1 C at 1.22 Å, 3 Rb at 2.90–3.40 Å
O ×4 at 0.2512 0.0575 0.3615; neighbours 1 C at 1.24 Å, 3 Rb at 2.88–3.02 Å
Volume 127.3 Å³ per formula unit, formation energy -0.917 eV/atom

---

### Rb2H2C2O5
Space group C2/c (No. 15), 44 atoms in the conventional cell
Cell: a = 9.226 Å, b = 6.443 Å, c = 10.847 Å, β = 108.78 °
Rb ×8 at 0.1357 0.1717 0.1338; neighbours 10 O at 2.87–3.64 Å
H ×8 at 0.0373 0.5993 0.1944; neighbours 1 O at 0.98 Å
C ×8 at 0.7336 0.1787 0.0528; neighbours 2 O at 1.25 Å, 1 C at 1.57 Å
O ×8 at 0.6241 0.2321 0.0911; neighbours 1 C at 1.26 Å, 4 Rb at 2.87–3.64 Å
O ×8 at 0.8191 0.0253 0.0922; neighbours 1 C at 1.25 Å, 4 Rb at 2.91–3.02 Å
O ×4 at 0.0000 0.5089 0.2500; neighbours 2 H at 0.98 Å, 4 Rb at 2.98–3.36 Å
Volume 152.6 Å³ per formula unit, formation energy -1.582 eV/atom

---

### RbH3C2O4
Space group Pbca (No. 61), 80 atoms in the conventional cell
Cell: a = 7.498 Å, b = 18.104 Å, c = 7.521 Å
Rb ×8 at 0.2811 0.9608 0.5581; neighbours 9 O at 2.88–3.43 Å
H ×8 at 0.5214 0.7637 0.0756; neighbours 1 O at 1.05 Å
H ×8 at 0.7554 0.7950 0.6510; neighbours 1 C at 1.10 Å
H ×8 at 0.3574 0.8482 0.2530; neighbours 1 C at 1.10 Å
C ×8 at 0.1401 0.6706 0.3841; neighbours 1 H at 1.10 Å, 2 O at 1.22–1.30 Å
C ×8 at 0.4669 0.8778 0.1858; neighbours 1 H at 1.10 Å, 2 O at 1.25–1.27 Å
O ×8 at 0.5037 0.2066 0.4283; neighbours 1 H at 1.05 Å, 1 C at 1.30 Å, 1 Rb at 3.43 Å
O ×8 at 0.1482 0.6034 0.3818; neighbours 1 C at 1.22 Å, 3 Rb at 2.88–3.02 Å
O ×8 at 0.4371 0.3404 0.4199; neighbours 1 C at 1.27 Å, 1 Rb at 2.92 Å
O ×8 at 0.4872 0.9447 0.2190; neighbours 1 C at 1.25 Å, 4 Rb at 2.90–3.05 Å
Volume 127.6 Å³ per formula unit, formation energy -1.222 eV/atom

---

### Rb4H4C3O10
Space group Pnma (No. 62), 84 atoms in the conventional cell
Cell: a = 12.031 Å, b = 15.703 Å, c = 6.064 Å
Rb ×8 at 0.6258 0.6225 0.1835; neighbours 10 O at 2.85–3.48 Å
Rb ×8 at 0.6488 0.1278 0.1779; neighbours 9 O at 2.83–3.62 Å
H ×8 at 0.5871 0.5926 0.6987; neighbours 1 O at 1.02 Å
H ×8 at 0.6534 0.2001 0.6233; neighbours 1 O at 0.98 Å
C ×4 at 0.5930 0.7500 0.7159; neighbours 3 O at 1.28–1.29 Å
C ×8 at 0.6256 0.0270 0.6571; neighbours 3 O at 1.25–1.35 Å
O ×4 at 0.5280 0.7500 0.8824; neighbours 1 C at 1.28 Å, 4 Rb at 2.89–2.95 Å
O ×8 at 0.5613 0.5336 0.7504; neighbours 1 H at 1.02 Å, 1 C at 1.35 Å, 3 Rb at 2.96–3.35 Å
O ×8 at 0.6056 0.1021 0.7190; neighbours 1 C at 1.26 Å, 4 Rb at 2.86–3.35 Å
O ×8 at 0.6275 0.6796 0.6291; neighbours 1 C at 1.29 Å, 4 Rb at 2.83–3.62 Å
O ×4 at 0.6909 0.2500 0.5620; neighbours 2 H at 0.98 Å, 4 Rb at 3.06 Å
O ×8 at 0.6979 0.0051 0.5194; neighbours 1 C at 1.25 Å, 4 Rb at 2.89–2.99 Å
Volume 286.4 Å³ per formula unit, formation energy -1.704 eV/atom

---

### Rb4H6C2O9
Space group C2/c (No. 15), 84 atoms in the conventional cell
Cell: a = 12.305 Å, b = 13.694 Å, c = 7.390 Å, β = 120.04 °
Rb ×8 at 0.6448 0.6396 0.5434; neighbours 9 O at 2.91–3.34 Å
Rb ×4 at 0.0000 0.3111 0.7500; neighbours 10 O at 2.86–3.43 Å
Rb ×4 at 0.0000 0.6179 0.7500; neighbours 8 O at 2.84–3.04 Å
H ×8 at 0.2075 0.4314 0.0385; neighbours 1 O at 0.99 Å
H ×8 at 0.1758 0.5279 0.1227; neighbours 1 O at 0.98 Å
H ×8 at 0.4335 0.4403 0.1546; neighbours 1 O at 0.98 Å
C ×8 at 0.3048 0.3295 0.8434; neighbours 3 O at 1.28–1.30 Å
O ×8 at 0.8928 0.7788 0.8469; neighbours 1 C at 1.28 Å, 5 Rb at 2.84–3.34 Å
O ×8 at 0.2044 0.3484 0.6674; neighbours 1 C at 1.29 Å, 4 Rb at 2.88–2.98 Å
O ×8 at 0.3150 0.3624 0.0158; neighbours 1 C at 1.30 Å, 3 Rb at 3.04–3.43 Å
O ×8 at 0.1471 0.4611 0.0730; neighbours 2 H at 0.98 Å, 4 Rb at 2.92–3.04 Å
O ×4 at 0.0000 0.9852 0.2500; neighbours 2 H at 0.98 Å, 4 Rb at 2.91–3.34 Å
Volume 269.5 Å³ per formula unit, formation energy -1.628 eV/atom